Crystal structures (computed, machine-learned potential, ±0.05 eV per atom)

Na6MgTi3Si2P4O24
Space group P1 (No. 1), 120 atoms in the conventional cell
Cell: a = 8.740 Å, b = 8.746 Å, c = 21.474 Å, α = 89.75 °, β = 89.46 °, γ = 60.10 °
Na: neighbours 6 to 9 O at 2.25–3.05 Å
Mg: neighbours 6 O at 1.94–2.22 Å
Ti: neighbours 6 O at 1.79–2.16 Å
Si: neighbours 4 O at 1.56–1.67 Å
P: neighbours 4 O at 1.49–1.59 Å
O: neighbours 0 to 1 P at 1.49–1.59 Å, 0 to 1 Mg at 1.94–2.22 Å, 0 to 3 Na at 2.25–3.05 Å, 0 to 1 Ti at 1.79–2.16 Å, 0 to 1 Si at 1.56–1.67 Å
Volume 474.3 Å³ per formula unit, formation energy −113.30 eV per formula unit

---

LiCrP2O7
Space group P2_1/c (No. 14), 44 atoms in the conventional cell
Cell: a = 7.097 Å, b = 9.794 Å, c = 8.052 Å, β = 111.03 °
Li ×4 at 0.9985 0.8062 0.5484; neighbours 5 O at 2.00–2.32 Å
Cr ×4 at 0.2365 0.3922 0.7576; neighbours 6 O at 1.94–2.03 Å
P ×4 at 0.4596 0.1427 0.7011; neighbours 4 O at 1.50–1.62 Å
P ×4 at 0.1429 0.0838 0.8191; neighbours 4 O at 1.50–1.58 Å
O ×4 at 0.4768 0.2903 0.7625; neighbours 1 P at 1.52 Å, 1 Cr at 1.96 Å
O ×4 at 0.3064 0.1248 0.5143; neighbours 1 P at 1.52 Å, 1 Cr at 1.95 Å, 1 Li at 2.15 Å
O ×4 at 0.3389 0.5779 0.7672; neighbours 1 P at 1.50 Å, 1 Cr at 1.95 Å
O ×4 at 0.3668 0.0595 0.8283; neighbours 2 P at 1.58–1.62 Å
O ×4 at 0.1337 0.3951 0.5001; neighbours 1 P at 1.50 Å, 1 Cr at 1.94 Å, 1 Li at 2.16 Å
O ×4 at 0.0742 0.2169 0.7141; neighbours 1 P at 1.53 Å, 2 Li at 2.00–2.32 Å, 1 Cr at 2.03 Å
O ×4 at 0.9802 0.4633 0.7783; neighbours 1 P at 1.51 Å, 1 Cr at 2.01 Å, 1 Li at 2.05 Å
Volume 130.6 Å³ per formula unit, formation energy −27.66 eV per formula unit

---

KAsO2F4
Space group C2/c (No. 15), 32 atoms in the conventional cell
Cell: a = 4.842 Å, b = 13.966 Å, c = 6.295 Å, β = 98.49 °
K ×4 at 0.5000 0.4286 0.2500; neighbours 6 F at 2.53–2.79 Å, 2 O at 2.68 Å
As ×4 at 0.0000 0.3355 0.7500; neighbours 4 F at 1.73–1.76 Å, 2 O at 1.82 Å
O ×8 at 0.2178 0.2413 0.8845; neighbours 1 O at 1.46 Å, 1 As at 1.82 Å, 1 K at 2.68 Å
F ×8 at 0.7941 0.3434 0.9508; neighbours 1 As at 1.73 Å, 1 K at 2.79 Å
F ×8 at 0.2069 0.4272 0.8820; neighbours 1 As at 1.76 Å, 2 K at 2.53–2.67 Å
Volume 105.2 Å³ per formula unit, formation energy −15.91 eV per formula unit

---

MgSm3BiRu4O14
Space group R3m (No. 160), 69 atoms in the conventional cell
Cell: a = 7.403 Å, c = 17.759 Å
Sm ×9 at 0.9848 0.4924 0.1362; neighbours 8 O at 2.24–2.67 Å
Mg ×3 at 0.3333 0.6667 0.0288; neighbours 4 O at 1.94–1.99 Å
Bi ×3 at 0.3333 0.6667 0.2962; neighbours 8 O at 2.11–2.76 Å
Ru ×3 at 0.3333 0.6667 0.7894; neighbours 6 O at 1.99–2.09 Å
Ru ×9 at 0.6801 0.8400 0.9585; neighbours 6 O at 1.98–2.12 Å
O ×3 at 0.3333 0.6667 0.4152; neighbours 1 Bi at 2.11 Å, 3 Sm at 2.26 Å
O ×3 at 0.3333 0.6667 0.1410; neighbours 1 Mg at 1.99 Å, 3 Sm at 2.24 Å, 1 Bi at 2.76 Å
O ×9 at 0.1903 0.3807 0.8462; neighbours 2 Ru at 2.03–2.09 Å, 2 Sm at 2.39 Å
O ×9 at 0.4744 0.9487 0.9885; neighbours 1 Mg at 1.94 Å, 2 Ru at 2.12 Å, 1 Bi at 2.51 Å, 1 Sm at 2.66 Å
O ×9 at 0.1365 0.2730 0.0691; neighbours 2 Ru at 1.99 Å, 2 Sm at 2.67 Å
O ×9 at 0.5283 0.0566 0.2663; neighbours 2 Ru at 1.98 Å, 1 Sm at 2.33 Å, 1 Bi at 2.56 Å
Volume 281.0 Å³ per formula unit, formation energy −45.69 eV per formula unit
Same arrangement of atoms: LiSm3BiRu4O14

---

NaGa3Se5
Space group P2_12_12_1 (No. 19), 144 atoms in the conventional cell
Cell: a = 9.708 Å, b = 13.564 Å, c = 26.885 Å
Na ×4 at 0.2469 0.5019 0.5591; neighbours 6 Se at 2.93–3.14 Å
Na ×4 at 0.4959 0.1326 0.6280; neighbours 6 Se at 2.95–3.22 Å
Na ×4 at 0.2487 0.0091 0.3109; neighbours 6 Se at 2.99–3.10 Å
Na ×4 at 0.9895 0.3811 0.8784; neighbours 6 Se at 2.92–3.22 Å
Ga ×4 at 0.1705 0.3201 0.6516; neighbours 4 Se at 2.38–2.44 Å
Ga ×4 at 0.6862 0.3530 0.4450; neighbours 4 Se at 2.39–2.46 Å
Ga ×4 at 0.3651 0.2217 0.0073; neighbours 4 Se at 2.37–2.47 Å
Ga ×4 at 0.8473 0.9710 0.7326; neighbours 4 Se at 2.38–2.46 Å
Ga ×4 at 0.4361 0.1446 0.4482; neighbours 4 Se at 2.38–2.47 Å
Ga ×4 at 0.6107 0.5270 0.5460; neighbours 4 Se at 2.37–2.47 Å
Ga ×4 at 0.8535 0.2577 0.2239; neighbours 4 Se at 2.35–2.46 Å
Ga ×4 at 0.8641 0.1602 0.6447; neighbours 4 Se at 2.38–2.44 Å
Ga ×4 at 0.4174 0.9494 0.5348; neighbours 4 Se at 2.38–2.44 Å
Ga ×4 at 0.0053 0.2329 0.7673; neighbours 4 Se at 2.38–2.43 Å
Ga ×4 at 0.9205 0.7846 0.3895; neighbours 4 Se at 2.41–2.47 Å
Ga ×4 at 0.6419 0.1928 0.7467; neighbours 4 Se at 2.39–2.48 Å
Se ×4 at 0.2360 0.5001 0.8493; neighbours 2 Ga at 2.38 Å, 2 Na at 2.99–3.22 Å
Se ×4 at 0.8204 0.1197 0.2820; neighbours 3 Ga at 2.43–2.46 Å
Se ×4 at 0.9275 0.3998 0.7699; neighbours 2 Ga at 2.39 Å, 2 Na at 2.99–3.04 Å
Se ×4 at 0.4327 0.5843 0.9833; neighbours 2 Ga at 2.38 Å, 2 Na at 2.93–3.14 Å
Se ×4 at 0.7384 0.5022 0.9021; neighbours 2 Ga at 2.38 Å, 2 Na at 2.99 Å
Se ×4 at 0.9596 0.9040 0.5151; neighbours 2 Ga at 2.39–2.42 Å, 2 Na at 2.92–3.14 Å
Se ×4 at 0.3144 0.8581 0.9635; neighbours 3 Ga at 2.42–2.47 Å
Se ×4 at 0.3197 0.2934 0.0860; neighbours 2 Ga at 2.37–2.43 Å, 2 Na at 2.94–3.04 Å
Se ×4 at 0.6949 0.2768 0.6705; neighbours 2 Ga at 2.38–2.40 Å, 2 Na at 2.98–2.99 Å
Se ×4 at 0.6824 0.3688 0.0372; neighbours 3 Ga at 2.42–2.47 Å
Se ×4 at 0.4221 0.3246 0.9345; neighbours 3 Ga at 2.44–2.47 Å
Se ×4 at 0.4357 0.3246 0.4422; neighbours 3 Ga at 2.44–2.46 Å
Se ×4 at 0.5668 0.3112 0.8114; neighbours 3 Ga at 2.46–2.48 Å
Se ×4 at 0.5034 0.0609 0.3740; neighbours 2 Ga at 2.39 Å, 2 Na at 3.08 Å
Se ×4 at 0.0840 0.1672 0.6879; neighbours 3 Ga at 2.43 Å
Se ×4 at 0.6712 0.2937 0.1690; neighbours 2 Ga at 2.35–2.38 Å, 2 Na at 3.07–3.22 Å
Se ×4 at 0.0632 0.9011 0.2342; neighbours 2 Ga at 2.39 Å, 2 Na at 2.95–3.10 Å
Se ×4 at 0.4993 0.0491 0.8761; neighbours 2 Ga at 2.37–2.41 Å, 2 Na at 3.08 Å
Se ×4 at 0.6822 0.7851 0.9171; neighbours 2 Ga at 2.38 Å, 2 Na at 2.96–3.09 Å
Se ×4 at 0.3294 0.3870 0.2109; neighbours 3 Ga at 2.40–2.46 Å
Volume 221.3 Å³ per formula unit, formation energy −8.11 eV per formula unit

---

EuPtGe3
Space group I4mm (No. 107), 10 atoms in the conventional cell
Cell: a = 4.435 Å, c = 10.044 Å
Eu ×2 at 0.5000 0.5000 0.4992; neighbours 12 Ge at 3.27–3.41 Å, 5 Pt at 3.47–3.53 Å, 4 Eu at 4.43 Å
Ge ×4 at 0.5000 0.0000 0.2569; neighbours 2 Pt at 2.48 Å, 2 Ge at 2.67 Å, 4 Eu at 3.29–3.41 Å
Ge ×2 at 0.0000 0.0000 0.4054; neighbours 1 Pt at 2.43 Å, 4 Ge at 2.67 Å, 4 Eu at 3.27 Å
Pt ×2 at 0.5000 0.5000 0.1474; neighbours 5 Ge at 2.43–2.48 Å, 5 Eu at 3.47–3.53 Å
Volume 98.8 Å³ per formula unit, formation energy −3.40 eV per formula unit
Same arrangement of atoms: EuCoGe3, CaIrSi3, CeIrGe3, UIrSi3

---

CoNb2O6
Space group P2_1/c (No. 14), 18 atoms in the conventional cell
Cell: a = 4.738 Å, b = 4.742 Å, c = 10.262 Å, β = 117.19 °
Nb ×4 at 0.1756 0.5475 0.6689; neighbours 6 O at 1.88–2.12 Å
Co ×2 at 0.5000 0.5000 0.0000; neighbours 6 O at 2.08–2.11 Å
O ×4 at 0.8118 0.3101 0.5009; neighbours 2 Nb at 1.90–2.12 Å, 1 Co at 2.08 Å
O ×4 at 0.1244 0.3028 0.8242; neighbours 2 Nb at 1.89–2.07 Å, 1 Co at 2.09 Å
O ×4 at 0.4667 0.2938 0.1747; neighbours 2 Nb at 1.88–2.11 Å, 1 Co at 2.11 Å
Volume 102.6 Å³ per formula unit, formation energy −22.70 eV per formula unit

---

Li7NiV3P6O24
Space group P1 (No. 1), 41 atoms in the conventional cell
Cell: a = 8.263 Å, b = 8.266 Å, c = 8.916 Å, α = 89.93 °, β = 62.44 °, γ = 60.06 °
Li ×1 at 0.9355 0.2322 0.6385; neighbours 4 O at 1.91–2.12 Å
Li ×1 at 0.5944 0.8323 0.6389; neighbours 4 O at 1.92–2.12 Å
Li ×1 at 0.8086 0.4217 0.3613; neighbours 4 O at 1.93–2.06 Å
Li ×1 at 0.9116 0.0447 0.1312; neighbours 3 O at 1.99 Å
Li ×1 at 0.1934 0.5728 0.6380; neighbours 4 O at 1.92–2.12 Å
Li ×1 at 0.4086 0.1694 0.3619; neighbours 4 O at 1.93–2.05 Å
Li ×1 at 0.0593 0.7717 0.3620; neighbours 4 O at 1.92–2.05 Å
V ×1 at 0.7121 0.6439 0.9325; neighbours 6 O at 1.95–2.05 Å
V ×1 at 0.3048 0.8476 0.5427; neighbours 6 O at 1.98–2.03 Å
V ×1 at 0.2930 0.3547 0.0603; neighbours 6 O at 1.94–2.06 Å
Ni ×1 at 0.6883 0.1557 0.4674; neighbours 6 O at 2.01–2.12 Å
P ×1 at 0.5020 0.5414 0.7468; neighbours 4 O at 1.50–1.55 Å
P ×1 at 0.2097 0.2481 0.7472; neighbours 4 O at 1.50–1.55 Å
P ×1 at 0.7951 0.9560 0.7470; neighbours 4 O at 1.49–1.56 Å
P ×1 at 0.2125 0.0410 0.2436; neighbours 4 O at 1.49–1.57 Å
P ×1 at 0.7962 0.7477 0.2444; neighbours 4 O at 1.50–1.57 Å
P ×1 at 0.5026 0.4566 0.2442; neighbours 4 O at 1.50–1.57 Å
O ×1 at 0.1987 0.2972 0.9148; neighbours 1 P at 1.50 Å, 1 V at 1.96 Å
O ×1 at 0.5914 0.1122 0.9140; neighbours 1 P at 1.49 Å, 1 V at 1.97 Å
O ×1 at 0.3816 0.5049 0.9154; neighbours 1 P at 1.50 Å, 1 V at 1.94 Å
O ×1 at 0.3394 0.6675 0.6902; neighbours 1 P at 1.54 Å, 1 Li at 1.94 Å, 1 V at 1.99 Å
O ×1 at 0.6032 0.6459 0.7684; neighbours 1 P at 1.53 Å, 1 Li at 1.92 Å, 1 V at 2.04 Å
O ×1 at 0.6995 0.3494 0.5928; neighbours 1 P at 1.55 Å, 2 Li at 1.94–2.06 Å, 1 Ni at 2.02 Å
O ×1 at 0.3017 0.0291 0.6915; neighbours 1 P at 1.54 Å, 1 Li at 1.93 Å, 1 V at 1.99 Å
O ×1 at 0.9828 0.3703 0.7681; neighbours 1 P at 1.53 Å, 1 Li at 1.91 Å, 1 V at 2.05 Å
O ×1 at 0.8784 0.7497 0.7678; neighbours 1 P at 1.54 Å, 1 Li at 1.92 Å, 1 V at 2.03 Å
O ×1 at 0.2469 0.0395 0.4025; neighbours 1 P at 1.57 Å, 2 Li at 2.01–2.12 Å, 1 V at 2.02 Å
O ×1 at 0.0344 0.0015 0.2853; neighbours 1 P at 1.54 Å, 2 Li at 1.96–1.99 Å, 1 Ni at 2.12 Å
O ×1 at 0.6358 0.7143 0.4027; neighbours 1 P at 1.57 Å, 1 V at 2.02 Å, 2 Li at 2.02–2.12 Å
O ×1 at 0.3587 0.2913 0.5921; neighbours 1 P at 1.55 Å, 2 Li at 1.94–2.05 Å, 1 Ni at 2.02 Å
O ×1 at 0.9795 0.9909 0.6898; neighbours 1 P at 1.54 Å, 1 Li at 1.94 Å, 1 V at 1.98 Å
O ×1 at 0.7581 0.9503 0.5918; neighbours 1 P at 1.56 Å, 2 Li at 1.94–2.05 Å, 1 Ni at 2.01 Å
O ×1 at 0.1267 0.2502 0.2312; neighbours 1 P at 1.53 Å, 1 Li at 1.93 Å, 1 V at 2.05 Å
O ×1 at 0.0169 0.6258 0.2329; neighbours 1 P at 1.53 Å, 1 Li at 1.92 Å, 1 V at 2.06 Å
O ×1 at 0.7142 0.9653 0.2852; neighbours 1 P at 1.54 Å, 2 Li at 1.96–1.99 Å, 1 Ni at 2.12 Å
O ×1 at 0.3112 0.6493 0.4021; neighbours 1 P at 1.57 Å, 2 Li at 2.02–2.12 Å, 1 V at 2.03 Å
O ×1 at 0.3923 0.3579 0.2313; neighbours 1 P at 1.53 Å, 1 Li at 1.93 Å, 1 V at 2.04 Å
O ×1 at 0.6786 0.3210 0.2858; neighbours 1 P at 1.54 Å, 2 Li at 1.97–2.00 Å, 1 Ni at 2.12 Å
O ×1 at 0.6045 0.5024 0.0764; neighbours 1 P at 1.50 Å, 1 V at 1.95 Å
O ×1 at 0.4254 0.8937 0.0767; neighbours 1 P at 1.49 Å, 1 V at 1.96 Å
O ×1 at 0.8171 0.6807 0.0767; neighbours 1 P at 1.50 Å, 1 V at 1.95 Å
Volume 446.4 Å³ per formula unit, formation energy −105.64 eV per formula unit